## Crystal structures (computed, machine-learned potential, ±0.03 eV per atom)

### Ba2LuBiO6
Space group R-3 (No. 148), 30 atoms in the conventional cell
Cell: a = 6.001 Å, c = 14.629 Å
Ba ×6 at 0.0000 0.0000 0.7498; neighbours 12 O at 2.80–3.20 Å
Lu ×3 at 0.6667 0.3333 0.3333; neighbours 6 O at 2.18 Å
Bi ×3 at 0.0000 0.0000 0.5000; neighbours 6 O at 2.08 Å
O ×18 at 0.8036 0.1287 0.4184; neighbours 1 Bi at 2.08 Å, 1 Lu at 2.18 Å, 4 Ba at 2.80–3.20 Å
Volume 152.1 Å³ per formula unit, formation energy -27.44 eV per formula unit

### Li2VSiO5
Space group P2_1/c (No. 14), 72 atoms in the conventional cell
Cell: a = 12.837 Å, b = 4.978 Å, c = 12.462 Å, β = 118.13 °
Li ×4 at 0.6770 0.2898 0.3520; neighbours 6 O at 1.96–2.44 Å
Li ×4 at 0.9084 0.2261 0.8432; neighbours 4 O at 1.93–2.09 Å
Li ×4 at 0.8208 0.7911 0.6779; neighbours 5 O at 2.05–2.32 Å
Li ×4 at 0.4128 0.2865 0.0697; neighbours 6 O at 2.02–2.48 Å
V ×4 at 0.9366 0.2574 0.6277; neighbours 6 O at 1.69–2.07 Å
V ×4 at 0.5617 0.7338 0.1895; neighbours 6 O at 1.67–2.04 Å
Si ×4 at 0.8375 0.7701 0.4361; neighbours 4 O at 1.62–1.65 Å
Si ×4 at 0.3386 0.7842 0.9082; neighbours 4 O at 1.61–1.65 Å
O ×4 at 0.8591 0.0959 0.4600; neighbours 1 Si at 1.65 Å, 1 V at 2.01 Å, 2 Li at 2.04–2.29 Å
O ×4 at 0.9990 0.9826 0.7143; neighbours 2 V at 1.69–2.07 Å, 2 Li at 2.09–2.32 Å
O ×4 at 0.8761 0.6093 0.5622; neighbours 1 Si at 1.62 Å, 1 V at 1.93 Å, 1 Li at 2.09 Å
O ×4 at 0.5992 0.3778 0.1583; neighbours 1 Si at 1.61 Å, 1 V at 1.92 Å, 2 Li at 2.16–2.18 Å
O ×4 at 0.6988 0.7023 0.3539; neighbours 1 Si at 1.62 Å, 1 V at 1.98 Å, 2 Li at 2.07–2.10 Å
O ×4 at 0.9097 0.8427 0.8680; neighbours 1 Si at 1.62 Å, 2 Li at 1.93–2.10 Å, 1 V at 1.99 Å
O ×4 at 0.7995 0.2001 0.6589; neighbours 1 Si at 1.62 Å, 1 V at 1.99 Å, 2 Li at 2.05 Å
O ×4 at 0.3552 0.1096 0.8972; neighbours 1 Si at 1.65 Å, 1 V at 2.00 Å, 2 Li at 2.11–2.19 Å
O ×4 at 0.5150 0.0110 0.2299; neighbours 2 V at 1.67–2.04 Å, 4 Li at 2.26–2.48 Å
O ×4 at 0.3987 0.6887 0.0487; neighbours 1 Si at 1.62 Å, 2 Li at 1.96–2.02 Å, 1 V at 2.01 Å
Volume 87.8 Å³ per formula unit, formation energy -24.29 eV per formula unit